## MgTb3 polymorphs (computed, machine-learned potential, ±7 meV/atom)

A) P4/mmm, 116.6 Å³ per formula unit, energy above the lowest 0 meV/atom; a = 3.586 Å, c = 9.062 Å
   Tb (0.500, 0.500, 0.768): 4 Mg at 3.29 Å, 9 Tb at 3.51–4.20 Å
   Tb (0.000, 0.000, 0.500): 12 Tb at 3.51–3.59 Å
   Mg (0.000, 0.000, 0.000): 8 Tb at 3.29 Å

B) P6_3/mmc, 116.9 Å³ per formula unit, energy above the lowest 34 meV/atom; a = 6.953 Å, c = 5.584 Å
   Tb (0.339, 0.169, 0.750): 4 Mg at 3.42–3.48 Å, 8 Tb at 3.42–3.53 Å
   Mg (0.333, 0.667, 0.750): 12 Tb at 3.42–3.48 Å


## MgTbSe3 polymorphs (±0.8 kcal/mol)

a) R-3, 128.8 Å³ per formula unit, relative energy 6.8 kcal/mol; a = 7.030 Å, c = 18.050 Å
   Tb (0.333, 0.667, 0.014): 6 Se at 2.80–2.85 Å
   Mg (0.000, 0.000, 0.153): 6 Se at 2.64–2.79 Å
   Se (0.320, 0.014, 0.248): 2 Mg at 2.64–2.79 Å, 2 Tb at 2.80–2.85 Å

b) P-1, 120.1 Å³ per formula unit, relative energy 0.0 kcal/mol; a = 5.837 Å, b = 7.100 Å, c = 7.188 Å, α = 111.8 °, β = 97.1 °, γ = 113.5 °
   Tb (0.934, 0.151, 0.805): 7 Se at 2.86–3.29 Å
   Mg (0.671, 0.331, 0.500): 6 Se at 2.67–2.72 Å
   Se (0.145, 0.599, 0.805): 2 Mg at 2.68–2.70 Å, 2 Tb at 2.91 Å
   Se (0.686, 0.701, 0.801): 2 Mg at 2.67–2.69 Å, 2 Tb at 2.90–2.92 Å
   Se (0.336, 0.078, 0.652): 2 Mg at 2.68–2.72 Å, 3 Tb at 2.86–3.29 Å


## MgTe3Cl6O6 polymorphs (±7 meV/atom)

1) P1, 330.5 Å³ per formula unit, energy above the lowest 0 meV/atom
   Mg: 4 O at 2.05–2.17 Å, 2 Cl at 2.45 Å
   Te: 1 to 5 O at 1.95–2.25 Å, 0 to 3 Cl at 2.29–2.71 Å
   Cl: 0 to 1 Te at 2.29–2.71 Å, 0 to 1 Mg at 2.45 Å, 0 to 1 O at 1.69 Å
   O: 1 to 2 Te at 1.95–2.25 Å, 0 to 1 Mg at 2.05–2.17 Å, 0 to 1 Cl at 1.69 Å, 0 to 1 O at 1.45–1.56 Å
2) P1, 370.3 Å³ per formula unit, energy above the lowest 77 meV/atom
   Mg: 2 O at 1.89–2.03 Å, 4 Cl at 2.42–3.03 Å
   Te: 0 to 1 O at 1.85 Å, 1 to 2 Cl at 2.32–2.41 Å
   Cl: 0 to 1 Te at 2.32–2.41 Å, 0 to 2 Mg at 2.42–3.03 Å, 0 to 1 O at 1.68 Å
   O: 0 to 1 Cl at 1.68 Å, 0 to 1 Mg at 1.89–2.03 Å, 0 to 1 Te at 1.85 Å, 0 to 1 O at 1.21 Å